LaRh3 polymorphs (calculated, from a machine-learned potential, ±7 meV/atom)

A) P6_3/mmc, 71.3 Å³ per formula unit, relative energy 0 meV/atom; a = 5.304 Å, c = 17.562 Å
   La (0.667, 0.333, 0.042): 12 Rh at 3.05–3.36 Å, 4 La at 3.40–3.65 Å
   La (0.667, 0.333, 0.250): 18 Rh at 3.06–3.41 Å, 2 La at 3.65 Å
   Rh (0.333, 0.167, 0.628): 7 Rh at 2.63–2.72 Å, 5 La at 3.05–3.41 Å
   Rh (0.000, 0.000, 0.750): 9 Rh at 2.63–3.06 Å, 3 La at 3.06 Å
   Rh (0.667, 0.333, 0.750): 9 Rh at 2.63–3.06 Å, 3 La at 3.06 Å
   Rh (0.000, 0.000, 0.500): 6 Rh at 2.72 Å, 6 La at 3.15 Å
B) R-3m, 71.4 Å³ per formula unit, relative energy 3 meV/atom; a = 5.303 Å, c = 26.370 Å
   La (0.667, 0.333, 0.472): 12 Rh at 3.06–3.36 Å, 4 La at 3.39–3.66 Å
   La (0.667, 0.333, 0.333): 18 Rh at 3.06–3.41 Å, 2 La at 3.66 Å
   Rh (0.834, 0.668, 0.585): 7 Rh at 2.62–2.72 Å, 5 La at 3.06–3.41 Å
   Rh (0.667, 0.333, 0.666): 9 Rh at 2.62–3.06 Å, 3 La at 3.06 Å
   Rh (0.000, 0.000, 0.500): 6 Rh at 2.72 Å, 6 La at 3.15 Å
C) Pm-3m, 68.6 Å³ per formula unit, relative energy 206 meV/atom; a = 4.093 Å
   La (0.000, 0.000, 0.000): 12 Rh at 2.89 Å, 6 La at 4.09 Å
   Rh (0.500, 0.500, 0.000): 8 Rh at 2.89 Å, 4 La at 2.89 Å

---

Crystal structures (±1.2 kcal/mol per atom)

### LaRhSn2
Space group Cmcm (No. 63), 16 atoms in the conventional cell
Cell: a = 4.522 Å, b = 18.614 Å, c = 4.576 Å
La ×4; neighbours 10 Sn at 3.42–3.67 Å, 5 Rh at 3.46–3.89 Å, 6 La at 4.52–4.74 Å
Sn ×4; neighbours 1 Rh at 2.53 Å, 2 Sn at 2.81 Å, 6 La at 3.45–3.67 Å
Sn ×4; neighbours 4 Rh at 2.62 Å, 4 Sn at 3.22 Å, 4 La at 3.42–3.46 Å
Rh ×4; neighbours 5 Sn at 2.53–2.63 Å, 5 La at 3.46–3.89 Å
Volume 96.3 Å³ per formula unit, formation energy -80 kcal/mol

---

### Li12ZnNb14O42
Space group P1 (No. 1), 69 atoms in the conventional cell
Cell: a = 8.874 Å, b = 9.083 Å, c = 9.690 Å, α = 103.60 °, β = 98.79 °, γ = 99.36 °
Li: neighbours 6 O at 2.00–2.30 Å
Nb: neighbours 6 O at 1.81–2.20 Å
Zn: neighbours 6 O at 2.00–2.26 Å
O: neighbours 2 Nb at 1.81–2.20 Å, 0 to 1 Zn at 2.00–2.26 Å, 0 to 2 Li at 2.00–2.30 Å
Volume 734.1 Å³ per formula unit, formation energy -4390 kcal/mol

---

### SrCaSn
Space group Pnma (No. 62), 12 atoms in the conventional cell
Cell: a = 8.391 Å, b = 5.118 Å, c = 9.590 Å
Sr ×4; neighbours 5 Sn at 3.46–3.71 Å, 6 Ca at 3.78–3.95 Å, 4 Sr at 4.33–4.40 Å
Ca ×4; neighbours 4 Sn at 3.18–3.25 Å, 6 Sr at 3.78–3.95 Å, 2 Ca at 3.81 Å
Sn ×4; neighbours 4 Ca at 3.18–3.25 Å, 5 Sr at 3.46–3.71 Å
Volume 102.9 Å³ per formula unit, formation energy -53 kcal/mol

---

La2Rh7 polymorphs (±6 kJ/mol)

A) P6_3/mmc, 158.5 Å³ per formula unit, energy above the lowest 0.0 kJ/mol; a = 5.288 Å, c = 26.178 Å
   La (0.333, 0.667, 0.029): 12 Rh at 3.03–3.38 Å, 4 La at 3.41–3.79 Å
   La (0.667, 0.333, 0.674): 18 Rh at 3.06–3.51 Å, 2 La at 3.79–3.98 Å
   Rh (0.000, 0.000, 0.168): 9 Rh at 2.62–3.05 Å, 3 La at 3.06 Å
   Rh (0.667, 0.833, 0.750): 8 Rh at 2.64 Å, 4 La at 3.31 Å
   Rh (0.333, 0.166, 0.086): 7 Rh at 2.61–2.72 Å, 5 La at 3.03–3.51 Å
   Rh (0.667, 0.333, 0.333): 9 Rh at 2.61–3.05 Å, 3 La at 3.06 Å
   Rh (0.000, 0.000, 0.500): 6 Rh at 2.72 Å, 6 La at 3.15 Å
B) R-3m, 158.4 Å³ per formula unit, energy above the lowest 0.6 kJ/mol; a = 5.288 Å, c = 39.254 Å
   La (0.333, 0.667, 0.717): 18 Rh at 3.06–3.50 Å, 2 La at 3.79–3.98 Å
   La (0.333, 0.667, 0.814): 12 Rh at 3.03–3.38 Å, 4 La at 3.41–3.79 Å
   Rh (0.667, 0.333, 0.833): 6 Rh at 2.72 Å, 6 La at 3.15 Å
   Rh (0.333, 0.667, 0.945): 9 Rh at 2.62–3.05 Å, 3 La at 3.06 Å
   Rh (0.667, 0.333, 0.722): 9 Rh at 2.62–3.05 Å, 3 La at 3.06 Å
   Rh (0.000, 0.500, 0.000): 8 Rh at 2.64 Å, 4 La at 3.31 Å
   Rh (0.833, 0.167, 0.776): 7 Rh at 2.62–2.72 Å, 5 La at 3.03–3.50 Å

---

Crystal structures (±5 kJ/mol per atom)

LiRh3
Space group I4/mmm (No. 139), 8 atoms in the conventional cell
Cell: a = 3.707 Å, c = 7.562 Å
Li ×2 at 0.0000 0.0000 0.0000; neighbours 12 Rh at 2.62–2.65 Å
Rh ×4 at 0.5000 0.0000 0.7500; neighbours 8 Rh at 2.62–2.65 Å, 4 Li at 2.65 Å
Rh ×2 at 0.5000 0.5000 0.0000; neighbours 4 Li at 2.62 Å, 8 Rh at 2.65 Å
Volume 52.0 Å³ per formula unit, formation energy 2 kJ/mol

SiO2
Space group P4_32_12 (No. 96), 12 atoms in the conventional cell
Cell: a = 4.943 Å, c = 6.856 Å
Si ×4 at 0.1954 0.1954 0.0000; neighbours 4 O at 1.61 Å
O ×8 at 0.6137 0.7373 0.6836; neighbours 2 Si at 1.61 Å
Volume 41.9 Å³ per formula unit, formation energy -919 kJ/mol

---

LiZ2Rh (Fm-3m), Z = Gd, Dy, Ho, Tm and Lu

compound  a (Å)  volume per formula unit (Å³)  energy of formation (kJ/mol)
LiGd2Rh   6.999  85.7                          -148
LiDy2Rh   6.911  82.5                          -169
LiHo2Rh   6.881  81.4                          -180
LiTm2Rh   6.832  79.7                          -186
LiLu2Rh   6.780  77.9                          -198

---

LiQRh2 (Fm-3m), Q = Sc, Ti, V, Cr and Mn

compound  a (Å)  Q–Rh distance (Å)  formation energy (kJ/mol)
LiScRh2   6.116  2.65               -207
LiTiRh2   5.958  2.58               -228
LiVRh2    5.861  2.54               -149
LiCrRh2   5.844  2.53               -36
LiMnRh2   5.883  2.55               -63